Relaxed crystal structure (computed, machine-learned potential, ±1.2 kcal/mol per atom)

### Y5Sc5Si6
Space group Amm2 (No. 38), 32 atoms in the conventional cell
Cell: a = 5.973 Å, b = 14.117 Å, c = 8.194 Å
Y ×4; neighbours 5 Si at 2.85–3.25 Å, 5 Y at 3.45–3.60 Å, 5 Sc at 3.48–3.50 Å
Y ×2; neighbours 5 Si at 2.85–3.25 Å, 4 Sc at 3.48 Å, 6 Y at 3.48–3.60 Å
Y ×4; neighbours 5 Si at 2.84–3.23 Å, 4 Y at 3.42–3.60 Å, 6 Sc at 3.48–3.59 Å
Sc ×8; neighbours 6 Si at 2.88–2.97 Å, 3 Sc at 2.98–3.46 Å, 5 Y at 3.48–3.50 Å
Sc ×2; neighbours 5 Si at 2.78–3.24 Å, 4 Sc at 3.46 Å, 6 Y at 3.48–3.59 Å
Si ×2; neighbours 5 Sc at 2.85–2.89 Å, 4 Y at 2.89–3.25 Å
Si ×4; neighbours 5 Sc at 2.78–2.97 Å, 4 Y at 2.85–3.23 Å
Si ×2; neighbours 3 Y at 2.84–2.89 Å, 6 Sc at 2.90–3.24 Å
Si ×4; neighbours 5 Y at 2.85–3.25 Å, 4 Sc at 2.90–2.93 Å
Volume 345.5 Å³ per formula unit, formation energy -296 kcal/mol

Relaxed crystal structures (±0.05 eV/atom)

Sm3Sc
Space group P6_3/mmc (No. 194), 8 atoms in the conventional cell
Cell: a = 7.075 Å, c = 5.627 Å
Sm ×6 at 0.1701 0.3403 0.2500; neighbours 4 Sc at 3.45–3.54 Å, 12 Sm at 3.46–4.93 Å
Sc ×2 at 0.6667 0.3333 0.2500; neighbours 12 Sm at 3.45–3.54 Å
Volume 122.0 Å³ per formula unit, formation energy 0.038 eV/atom

---

Sm3Sc
Space group I4/mmm (No. 139), 8 atoms in the conventional cell
Cell: a = 4.956 Å, c = 9.828 Å
Sm ×4 at 0.0000 0.5000 0.2500; neighbours 10 Sm at 3.49–4.91 Å, 4 Sc at 3.49 Å
Sm ×2 at 0.5000 0.5000 0.0000; neighbours 8 Sm at 3.49 Å, 4 Sc at 3.50 Å
Sc ×2 at 0.5000 0.5000 0.5000; neighbours 12 Sm at 3.49 Å
Volume 120.7 Å³ per formula unit, formation energy 0.057 eV/atom